# C2H5N3S2 polymorphs (calculated, from a machine-learned potential, ±1.9 kcal/mol)

A) P2_1, 130.3 Å³ per formula unit, relative energy 0.0 kcal/mol; a = 4.137 Å, b = 10.310 Å, c = 12.228 Å, β = 91.8 °
   H: 1 N at 1.01 Å
   C: 1 to 3 N at 1.31–1.39 Å, 0 to 2 S at 1.67–1.71 Å
   S: 1 C at 1.67–1.71 Å
   N: 1 to 2 H at 1.01 Å, 1 to 2 C at 1.31–1.39 Å
B) P2_1, 163.6 Å³ per formula unit, relative energy 107.8 kcal/mol; a = 5.700 Å, b = 9.088 Å, c = 12.774 Å, β = 98.6 °
   H: 0 to 1 N at 1.02–1.08 Å, 0 to 1 C at 1.08 Å, 0 to 1 S at 1.34 Å
   C: 0 to 2 N at 1.16–1.34 Å, 0 to 2 S at 1.56–1.76 Å, 0 to 1 H at 1.08 Å
   S: 0 to 1 C at 1.56–1.76 Å, 0 to 1 H at 1.34 Å, 0 to 1 N at 1.56–1.74 Å
   N: 0 to 2 H at 1.02–1.08 Å, 0 to 1 C at 1.16–1.34 Å, 0 to 1 N at 1.39 Å, 0 to 1 S at 1.56–1.74 Å

---

# C2H6O4S polymorphs (±8 kJ/mol)

a) C2/c, 120.9 Å³ per formula unit, energy above the lowest 0.0 kJ/mol; a = 11.857 Å, b = 5.809 Å, c = 8.590 Å, β = 125.2 °
   H (0.143, 0.594, 0.090): 1 C at 1.08 Å
   H (0.224, 0.734, 0.314): 1 C at 1.09 Å
   H (0.620, 0.984, 0.265): 1 C at 1.09 Å
   C (0.134, 0.637, 0.205): 3 H at 1.08 Å, 1 O at 1.46 Å
   S (0.500, 0.447, 0.250): 4 O at 1.42–1.56 Å
   O (0.374, 0.568, 0.128): 1 S at 1.42 Å
   O (0.511, 0.281, 0.117): 1 C at 1.46 Å, 1 S at 1.56 Å
b) Fdd2, 136.5 Å³ per formula unit, energy above the lowest 4.2 kJ/mol; a = 11.875 Å, b = 16.167 Å, c = 5.687 Å
   H (0.666, 0.592, 0.318): 1 C at 1.08 Å
   H (0.718, 0.529, 0.553): 1 C at 1.08 Å
   H (0.629, 0.985, 0.833): 1 C at 1.09 Å
   C (0.649, 0.540, 0.434): 3 H at 1.08 Å, 1 O at 1.46 Å
   S (0.500, 0.000, 0.237): 4 O at 1.42–1.55 Å
   O (0.588, 0.959, 0.361): 1 S at 1.42 Å
   O (0.550, 0.566, 0.568): 1 C at 1.46 Å, 1 S at 1.55 Å